# LiCuPO4 polymorphs (calculated, ±1.1 kcal/mol)

a) R3, 80.0 Å³ per formula unit, relative energy 5.8 kcal/mol
   Li: 4 O at 1.87–2.02 Å
   Cu: 4 O at 1.88–2.02 Å
   P: 4 O at 1.53–1.55 Å
   O: 1 P at 1.53–1.55 Å, 1 Cu at 1.88–2.02 Å, 1 Li at 1.87–2.02 Å
b) Cc, 87.9 Å³ per formula unit, relative energy 9.3 kcal/mol
   Li: 4 O at 1.90–1.98 Å
   Cu: 4 O at 1.91–1.97 Å
   P: 4 O at 1.53–1.55 Å
   O: 1 P at 1.53–1.55 Å, 1 Li at 1.90–1.98 Å, 1 Cu at 1.91–1.97 Å
c) P2_1/c, 68.0 Å³ per formula unit, relative energy 0.0 kcal/mol
   Li: 5 O at 2.00–2.47 Å
   Cu: 4 to 6 O at 1.93–2.42 Å
   P: 4 O at 1.53–1.55 Å
   O: 1 P at 1.53–1.55 Å, 1 to 2 Cu at 1.93–2.42 Å, 1 to 2 Li at 2.00–2.47 Å

* * *

# Relaxed crystal structure (±0.7 kcal/mol per atom)

### LiCuPO4
Space group Cc (No. 9), 28 atoms in the conventional cell
Cell: a = 5.299 Å, b = 8.936 Å, c = 7.810 Å, β = 108.12 °
Li ×4; neighbours 4 O at 1.90–1.98 Å
Cu ×4; neighbours 4 O at 1.91–1.97 Å
P ×4; neighbours 4 O at 1.53–1.55 Å
O ×4; neighbours 1 P at 1.55 Å, 1 Li at 1.90 Å, 1 Cu at 1.97 Å
O ×4; neighbours 1 P at 1.53 Å, 1 Cu at 1.93 Å, 1 Li at 1.98 Å
O ×4; neighbours 1 P at 1.53 Å, 1 Cu at 1.91 Å, 1 Li at 1.98 Å
O ×4; neighbours 1 P at 1.54 Å, 1 Li at 1.92 Å, 1 Cu at 1.95 Å
Volume 87.9 Å³ per formula unit, formation energy -337 kcal/mol

* * *

# CuPO4 polymorphs (±0.9 kcal/mol)

a) Pnma, 75.2 Å³ per formula unit, energy above the lowest 1.4 kcal/mol; a = 9.784 Å, b = 5.902 Å, c = 5.207 Å
   Cu: 4 O at 1.80–1.82 Å
   P: 4 O at 1.53 Å
   O: 1 P at 1.53 Å, 1 Cu at 1.80–1.82 Å

b) I-4, 68.8 Å³ per formula unit, energy above the lowest 7.2 kcal/mol; a = 5.449 Å, c = 4.635 Å
   Cu: 4 O at 1.82 Å
   P: 4 O at 1.54 Å
   O: 1 P at 1.54 Å, 1 Cu at 1.82 Å

c) P2_1/c, 66.6 Å³ per formula unit, energy above the lowest 10.3 kcal/mol; a = 4.691 Å, b = 9.057 Å, c = 7.212 Å, β = 119.6 °
   Cu: 5 O at 1.79–2.10 Å
   P: 4 O at 1.49–1.59 Å
   O: 1 P at 1.49–1.59 Å, 1 to 2 Cu at 1.79–2.10 Å

d) P1, 67.6 Å³ per formula unit, energy above the lowest 16.4 kcal/mol; a = 7.848 Å, b = 8.003 Å, c = 8.098 Å, α = 109.2 °, β = 108.0 °, γ = 108.1 °
   Cu: 4 to 6 O at 1.81–2.27 Å
   P: 4 O at 1.49–1.60 Å
   O: 1 P at 1.49–1.60 Å, 1 to 2 Cu at 1.81–2.27 Å

e) Fdd2, 64.8 Å³ per formula unit, energy above the lowest 10.6 kcal/mol; a = 5.371 Å, b = 10.555 Å, c = 9.143 Å
   Cu: 4 O at 1.82–1.84 Å
   P: 4 O at 1.53 Å
   O: 1 P at 1.53 Å, 1 Cu at 1.82–1.84 Å

f) P2_1/c, 65.4 Å³ per formula unit, energy above the lowest 0.0 kcal/mol; a = 4.579 Å, b = 8.484 Å, c = 7.626 Å, β = 118.0 °
   Cu: 4 to 6 O at 1.80–2.39 Å
   P: 4 O at 1.53–1.56 Å
   O: 1 P at 1.53–1.56 Å, 1 to 2 Cu at 1.80–2.39 Å

* * *

# LiCuP2O6 polymorphs (±7 meV/atom)

1) P2_1/c, 133.4 Å³ per formula unit, relative energy 2 meV/atom
   Li: 4 O at 1.85–2.01 Å
   Cu: 2 O at 1.88 Å
   P: 4 O at 1.47–1.61 Å
   O: 1 to 2 P at 1.47–1.61 Å, 0 to 1 Cu at 1.88 Å, 0 to 1 Li at 1.85–2.01 Å

2) C222, 129.2 Å³ per formula unit, relative energy 48 meV/atom
   Li: 4 O at 1.86 Å
   Cu: 4 O at 2.07 Å
   P: 4 O at 1.48–1.58 Å
   O: 1 to 2 P at 1.48–1.58 Å, 0 to 1 Li at 1.86 Å, 0 to 1 Cu at 2.07 Å

3) P2_1/c, 126.3 Å³ per formula unit, relative energy 0 meV/atom
   Li: 4 O at 1.84–2.08 Å
   Cu: 2 to 3 O at 1.88–2.37 Å
   P: 4 O at 1.46–1.61 Å
   O: 1 to 2 P at 1.46–1.61 Å, 0 to 2 Li at 1.84–2.08 Å, 0 to 1 Cu at 1.88–2.37 Å

4) P2_1/c, 122.8 Å³ per formula unit, relative energy 20 meV/atom
   Li: 4 O at 1.89–2.13 Å
   Cu: 2 O at 1.90–1.92 Å
   P: 4 O at 1.47–1.61 Å
   O: 1 to 2 P at 1.47–1.61 Å, 0 to 1 Cu at 1.90–1.92 Å, 0 to 2 Li at 1.89–2.13 Å